# Relaxed crystal structures (calculated, ±0.03 eV/atom)

### Cs3SbSe3
Space group P2_13 (No. 198), 28 atoms in the conventional cell
Cell: a = 10.474 Å
Cs ×4 at 0.6808 0.1808 0.3192
Cs ×4 at 0.4279 0.9279 0.5721
Cs ×4 at 0.1879 0.6879 0.8121
Sb ×4 at 0.9714 0.4714 0.0286
Se ×12 at 0.5052 0.2962 0.6011
Volume 287.3 Å³ per formula unit, formation energy -1.145 eV/atom

### CsSbSe2
Space group P2_1/c (No. 14), 16 atoms in the conventional cell
Cell: a = 7.513 Å, b = 10.160 Å, c = 7.377 Å, β = 102.38 °
Cs ×4 at 0.1634 0.0598 0.2865
Sb ×4 at 0.4094 0.8315 0.8630
Se ×4 at 0.6783 0.9297 0.2049
Se ×4 at 0.1724 0.7520 0.0437
Volume 137.5 Å³ per formula unit, formation energy -0.821 eV/atom

### Cs3Sb5Se9
Space group Cm (No. 8), 68 atoms in the conventional cell
Cell: a = 9.476 Å, b = 25.654 Å, c = 9.589 Å, β = 106.11 °
Cs ×4 at 0.0023 0.4193 0.5045
Cs ×4 at 0.2791 0.2830 0.2486
Cs ×4 at 0.2307 0.2170 0.7606
Sb ×4 at 0.3452 0.3768 0.8437
Sb ×4 at 0.1623 0.1221 0.1653
Sb ×4 at 0.0021 0.4212 0.9999
Sb ×4 at 0.5003 0.4272 0.5044
Sb ×2 at 0.3609 0.5000 0.0962
Sb ×2 at 0.1238 0.0000 0.8836
Se ×4 at 0.3414 0.3381 0.6013
Se ×4 at 0.1670 0.1606 0.4090
Se ×4 at 0.0966 0.3402 0.8513
Se ×4 at 0.4140 0.1577 0.1602
Se ×2 at 0.8558 0.0000 0.6178
Se ×2 at 0.6321 0.5000 0.3770
Se ×2 at 0.1316 0.5000 0.8602
Se ×2 at 0.3573 0.0000 0.1221
Se ×4 at 0.5060 0.3046 0.0057
Se ×4 at 0.2524 0.4238 0.2132
Se ×4 at 0.2179 0.0766 0.7540
Volume 559.9 Å³ per formula unit, formation energy -0.669 eV/atom

### CsSb2Se4
Space group P-1 (No. 2), 14 atoms in the conventional cell
Cell: a = 6.460 Å, b = 7.021 Å, c = 9.750 Å, α = 80.26 °, β = 86.29 °, γ = 74.68 °
Cs ×2 at 0.6689 0.6773 0.0600
Sb ×2 at 0.6635 0.6853 0.5382
Sb ×2 at 0.9373 0.0969 0.6659
Se ×2 at 0.7163 0.3484 0.3918
Se ×2 at 0.5872 0.9823 0.7097
Se ×2 at 0.1060 0.9085 0.9160
Se ×2 at 0.1722 0.5692 0.2371
Volume 210.1 Å³ per formula unit, formation energy -0.598 eV/atom

### Cs2Se3
Space group Cmc2_1 (No. 36), 20 atoms in the conventional cell
Cell: a = 7.968 Å, b = 11.299 Å, c = 8.131 Å
Cs ×4 at 0.5000 0.9249 0.1762
Cs ×4 at 0.5000 0.4039 0.4556
Se ×8 at 0.2329 0.1670 0.3324
Se ×4 at 0.5000 0.2870 0.0024
Volume 183.0 Å³ per formula unit, formation energy -1.016 eV/atom

### Cs2Se
Space group R-3m (No. 166), 18 atoms in the conventional cell
Cell: a = 5.598 Å, c = 30.823 Å
Cs ×6 at 0.6667 0.3333 0.2042
Cs ×6 at 0.6667 0.3333 0.0369
Se ×6 at 0.3333 0.6667 0.2502
Volume 139.4 Å³ per formula unit, formation energy -1.215 eV/atom

### Cs2Se
Space group P2_1/c (No. 14), 12 atoms in the conventional cell
Cell: a = 5.439 Å, b = 8.732 Å, c = 12.000 Å, β = 116.83 °
Cs ×4 at 0.0739 0.4705 0.3236
Cs ×4 at 0.6774 0.1481 0.4275
Se ×4 at 0.3623 0.2440 0.1129
Volume 127.1 Å³ per formula unit, formation energy -1.292 eV/atom

### Cs2Se
Space group P4/nmm (No. 129), 6 atoms in the conventional cell, origin choice 2
Cell: a = 5.382 Å, c = 8.973 Å
Cs ×2 at 0.2500 0.2500 0.6339
Cs ×2 at 0.7500 0.2500 0.0000
Se ×2 at 0.7500 0.7500 0.7510
Volume 130.0 Å³ per formula unit, formation energy -1.251 eV/atom